## Lowest-energy products of mixtures of solids, 0 K (calculated)

3 ReCl4 + 4 Eu = 3 Re + 4 EuCl3   -27.87 ± 0.4 eV
NiCl2 + Mn = Ni + MnCl2   -1.88 ± 0.08 eV
CdO + Er2O3: no products of lower energy found
Ga2Te3 + PuTe2: no products of lower energy found


Zn3N2 + Hf3N4 → 3 ZnHfN2
Formation energies (kcal/mol): Zn3N2 -5.5; Hf3N4 -284.7; ZnHfN2 -103.5.
ΔE = 3×(-103.5) − 1×(-5.5) − 1×(-284.7) ≈ -20 ± 9 kcal/mol

DyI3 + Ni: no products of lower energy found

Ta2O5 + 5 Ca → 2 Ta + 5 CaO
Formation energies (kcal/mol): Ta2O5 -495.3; Ca 0.0; Ta 0.0; CaO -151.8.
ΔE = 2×(0.0) + 5×(-151.8) − 1×(-495.3) − 5×(0.0) ≈ -264 ± 5 kcal/mol

IrTe2 + MoTe2: no products of lower energy found

OsSe2 + Sm2Se3: no products of lower energy found

CdS + Np2S5: no products of lower energy found

SbF3 + WF6: no products of lower energy found

PbI2 + ZnI2: no products of lower energy found

3 ReO2 + 4 Ga → 3 Re + 2 Ga2O3
Formation energies (kcal/mol): ReO2 -107; Ga 0; Re 0; Ga2O3 -263.
ΔE = 3×(0) + 2×(-263) − 3×(-107) − 4×(0) = -205 ± 6 kcal/mol

YbBr3 + TaBr5: no products of lower energy found


3 ZrO2 + 4 Sc -> 3 Zr + 2 Sc2O3
Formation energies (eV): ZrO2 -11.399; Sc 0.000; Zr 0.000; Sc2O3 -19.925.
ΔE = 3×(0.000) + 2×(-19.925) − 3×(-11.399) − 4×(0.000) ≈ -5.65 ± 0.3 eV

Pr2Se3 + Re: no products of lower energy found

WBr4 + 2 Pb -> W + 2 PbBr2
Formation energies (eV): WBr4 -2.589; Pb 0.000; W 0.000; PbBr2 -2.744.
ΔE = 1×(0.000) + 2×(-2.744) − 1×(-2.589) − 2×(0.000) ≈ -2.90 ± 0.14 eV

Er2Se3 + 6 Li -> 2 Er + 3 Li2Se
Formation energies (eV): Er2Se3 -10.80; Li 0.00; Er 0.00; Li2Se -4.36.
ΔE = 2×(0.00) + 3×(-4.36) − 1×(-10.80) − 6×(0.00) = -2.28 ± 0.4 eV

As2Te3 + GeTe: no products of lower energy found

6 Cs2O + 3 Mn -> 8 Cs + Cs4Mn3O6
Formation energies (eV): Cs2O -3.516; Mn 0.000; Cs 0.000; Cs4Mn3O6 -23.909.
ΔE = 8×(0.000) + 1×(-23.909) − 6×(-3.516) − 3×(0.000) ≈ -2.81 ± 0.4 eV

7 Sb2O3 + 14 CdO -> 4 CdSb + 5 Cd2Sb2O7
Formation energies (eV): Sb2O3 -7.41; CdO -2.66; CdSb -0.15; Cd2Sb2O7 -18.03.
ΔE = 4×(-0.15) + 5×(-18.03) − 7×(-7.41) − 14×(-2.66) = -1.64 ± 0.7 eV

ZnTe + SnTe: no products of lower energy found


Rh2S3 + 2 Tm ⟶ 2 Rh + Tm2S3   -860 ± 20 kJ/mol
CO2 + Tl2O3: no products of lower energy found
3 RuS2 + 4 Lu ⟶ 3 Ru + 2 Lu2S3   -1648 ± 40 kJ/mol
3 Al2O3 + 18 Li ⟶ 2 Li3Al2 + Li2O + 2 Li5AlO4   -570 ± 60 kJ/mol


CeCl3 + TcCl4: no products of lower energy found
Yb2O3 + 2 Dy ⟶ 2 Yb + Dy2O3   -21 ± 3 kcal/mol


HgF2 + CoF2: no products of lower energy found
Tm2Se3 + Gd2Se3: no products of lower energy found
PbSe + Ag2Se: no products of lower energy found
HoN + Ta3N5: no products of lower energy found